Crystal structures (calculated, machine-learned potential, ±0.05 eV/atom)

### CaTaPS2O12
Space group Cc (No. 9), 204 atoms in the conventional cell
Cell: a = 15.204 Å, b = 8.750 Å, c = 23.099 Å, β = 90.38 °
Ca ×4 at 0.0036 0.0030 0.3648; neighbours 6 O at 2.19–2.34 Å
Ca ×4 at 0.1666 0.5023 0.6973; neighbours 6 O at 2.21–2.34 Å
Ca ×4 at 0.3310 0.0034 0.0317; neighbours 6 O at 2.18–2.34 Å
Ta ×4 at 0.0054 0.0057 0.6501; neighbours 6 O at 1.87–2.09 Å
Ta ×4 at 0.1633 0.5064 0.9833; neighbours 6 O at 1.86–2.07 Å
Ta ×4 at 0.3343 0.9960 0.3169; neighbours 6 O at 1.91–2.03 Å
P ×4 at 0.1488 0.1118 0.2519; neighbours 4 O at 1.47–1.62 Å
P ×4 at 0.1500 0.2211 0.5852; neighbours 4 O at 1.47–1.61 Å
P ×4 at 0.4789 0.1107 0.9186; neighbours 4 O at 1.47–1.61 Å
S ×4 at 0.4775 0.2214 0.2493; neighbours 4 O at 1.42–1.52 Å
S ×4 at 0.3731 0.6643 0.2497; neighbours 4 O at 1.43–1.52 Å
S ×4 at 0.0385 0.6703 0.5819; neighbours 4 O at 1.43–1.52 Å
S ×4 at 0.3158 0.6033 0.5833; neighbours 4 O at 1.43–1.51 Å
S ×4 at 0.3127 0.7240 0.9157; neighbours 4 O at 1.42–1.52 Å
S ×4 at 0.2057 0.1725 0.9163; neighbours 4 O at 1.43–1.52 Å
O ×4 at 0.0125 0.8034 0.2975; neighbours 1 S at 1.42 Å, 1 Ca at 2.34 Å
O ×4 at 0.3967 0.5686 0.2974; neighbours 1 S at 1.43 Å, 1 Ca at 2.32 Å
O ×4 at 0.0874 0.1142 0.3007; neighbours 1 P at 1.47 Å, 1 Ca at 2.19 Å
O ×4 at 0.4520 0.6699 0.7009; neighbours 1 S at 1.52 Å, 1 Ta at 2.03 Å
O ×4 at 0.1030 0.9840 0.6997; neighbours 1 P at 1.62 Å, 1 Ta at 1.88 Å
O ×4 at 0.4378 0.3487 0.7013; neighbours 1 S at 1.50 Å, 1 Ta at 2.09 Å
O ×4 at 0.1798 0.3127 0.6347; neighbours 1 P at 1.47 Å, 1 Ca at 2.21 Å
O ×4 at 0.0600 0.5749 0.6300; neighbours 1 S at 1.43 Å, 1 Ca at 2.33 Å
O ×4 at 0.2549 0.6178 0.6298; neighbours 1 S at 1.43 Å, 1 Ca at 2.30 Å
O ×4 at 0.1272 0.6669 0.0319; neighbours 1 P at 1.61 Å, 1 Ta at 1.88 Å
O ×4 at 0.2754 0.4858 0.0340; neighbours 1 S at 1.51 Å, 1 Ta at 2.07 Å
O ×4 at 0.1073 0.3453 0.0349; neighbours 1 S at 1.52 Å, 1 Ta at 2.04 Å
O ×4 at 0.3425 0.8046 0.9656; neighbours 1 S at 1.42 Å, 1 Ca at 2.32 Å
O ×4 at 0.2253 0.0674 0.9618; neighbours 1 S at 1.43 Å, 1 Ca at 2.34 Å
O ×4 at 0.4198 0.1055 0.9686; neighbours 1 P at 1.47 Å, 1 Ca at 2.18 Å
O ×4 at 0.2873 0.1668 0.3675; neighbours 1 S at 1.52 Å, 1 Ta at 2.03 Å
O ×4 at 0.4367 0.9826 0.3662; neighbours 1 P at 1.59 Å, 1 Ta at 1.93 Å
O ×4 at 0.2728 0.8445 0.3681; neighbours 1 S at 1.52 Å, 1 Ta at 2.01 Å
O ×4 at 0.3736 0.3865 0.3941; neighbours 1 S at 1.43 Å, 1 Ca at 2.33 Å
O ×4 at 0.0094 0.2379 0.3992; neighbours 1 P at 1.47 Å, 1 Ca at 2.21 Å
O ×4 at 0.1188 0.8428 0.3926; neighbours 1 S at 1.43 Å, 1 Ca at 2.33 Å
O ×4 at 0.0559 0.1499 0.6006; neighbours 1 P at 1.60 Å, 1 Ta at 1.87 Å
O ×4 at 0.0461 0.8361 0.5996; neighbours 1 S at 1.51 Å, 1 Ta at 1.99 Å
O ×4 at 0.3929 0.5067 0.6025; neighbours 1 S at 1.51 Å, 1 Ta at 2.03 Å
O ×4 at 0.0336 0.3961 0.7274; neighbours 1 S at 1.43 Å, 1 Ca at 2.34 Å
O ×4 at 0.1794 0.7409 0.7282; neighbours 1 P at 1.48 Å, 1 Ca at 2.21 Å
O ×4 at 0.2852 0.3595 0.7292; neighbours 1 S at 1.43 Å, 1 Ca at 2.31 Å
O ×4 at 0.2270 0.6446 0.9296; neighbours 1 S at 1.51 Å, 1 Ta at 1.99 Å
O ×4 at 0.2189 0.3336 0.9369; neighbours 1 S at 1.50 Å, 1 Ta at 2.04 Å
O ×4 at 0.0649 0.5110 0.9348; neighbours 1 P at 1.61 Å, 1 Ta at 1.86 Å
O ×4 at 0.2065 0.9042 0.0645; neighbours 1 P at 1.47 Å, 1 Ca at 2.22 Å
O ×4 at 0.3481 0.2528 0.0627; neighbours 1 S at 1.43 Å, 1 Ca at 2.31 Å
O ×4 at 0.4525 0.8544 0.0582; neighbours 1 S at 1.43 Å, 1 Ca at 2.34 Å
O ×4 at 0.3903 0.1504 0.2658; neighbours 1 S at 1.51 Å, 1 Ta at 1.99 Å
O ×4 at 0.3814 0.8307 0.2684; neighbours 1 S at 1.52 Å, 1 Ta at 1.97 Å
O ×4 at 0.2317 0.0115 0.2691; neighbours 1 P at 1.59 Å, 1 Ta at 1.91 Å
Volume 256.1 Å³ per formula unit, formation energy −2.306 eV/atom

---

### CsLiMg14
Space group P-6m2 (No. 187), 16 atoms in the conventional cell
Cell: a = 6.570 Å, c = 10.767 Å
Cs ×1 at 0.0000 0.0000 0.5000; neighbours 18 Mg at 3.29–4.60 Å
Li ×1 at 0.0000 0.0000 0.0000; neighbours 12 Mg at 3.13–3.29 Å
Mg ×3 at 0.9935 0.4967 0.0000; neighbours 10 Mg at 3.11–3.35 Å, 2 Li at 3.29 Å
Mg ×3 at 0.0085 0.5043 0.5000; neighbours 10 Mg at 3.20–3.46 Å, 2 Cs at 3.29 Å
Mg ×6 at 0.1703 0.8297 0.2288; neighbours 10 Mg at 3.11–3.46 Å, 1 Li at 3.13 Å, 1 Cs at 3.50 Å
Mg ×2 at 0.6667 0.3333 0.2576; neighbours 12 Mg at 3.26–3.34 Å, 3 Cs at 4.60 Å
Volume 402.5 Å³ per formula unit, formation energy 0.165 eV/atom

---

### ReN2
Space group P2_1/m (No. 11), 6 atoms in the conventional cell
Cell: a = 4.184 Å, b = 2.867 Å, c = 5.061 Å, β = 113.15 °
Re ×2 at 0.2936 0.2500 0.2835; neighbours 6 N at 2.05–2.11 Å, 2 Re at 2.62 Å
N ×2 at 0.6536 0.7500 0.2966; neighbours 1 N at 1.38 Å, 3 Re at 2.05 Å
N ×2 at 0.8911 0.7500 0.1695; neighbours 1 N at 1.38 Å, 3 Re at 2.11 Å
Volume 27.9 Å³ per formula unit, formation energy 0.312 eV/atom

---

### K2NaBiI6
Space group Fm-3m (No. 225), 40 atoms in the conventional cell
Cell: a = 12.091 Å
K ×8 at 0.2500 0.2500 0.7500; neighbours 12 I at 4.27 Å
Na ×4 at 0.5000 0.0000 0.0000; neighbours 6 I at 3.03 Å
Bi ×4 at 0.5000 0.0000 0.5000; neighbours 6 I at 3.02 Å
I ×24 at 0.7497 0.5000 0.0000; neighbours 1 Bi at 3.02 Å, 1 Na at 3.03 Å, 4 K at 4.27 Å
Volume 441.9 Å³ per formula unit, formation energy −1.030 eV/atom